Crystal structure (computed, ±1.2 kcal/mol per atom)

### PrFe2Ga8
Space group Pbam (No. 55), 44 atoms in the conventional cell
Cell: a = 12.369 Å, b = 14.300 Å, c = 4.019 Å
Pr ×4 at 0.3412 0.6806 0.5000; neighbours 15 Ga at 3.09–3.92 Å, 5 Fe at 3.95–4.03 Å, 2 Pr at 4.02 Å
Ga ×2 at 0.0000 0.0000 0.5000; neighbours 2 Fe at 2.33 Å, 8 Ga at 2.78–2.90 Å, 2 Pr at 3.24 Å
Ga ×2 at 0.5000 0.0000 0.0000; neighbours 4 Fe at 2.44 Å, 8 Ga at 2.67–2.92 Å
Ga ×4 at 0.2376 0.8249 0.0000; neighbours 2 Fe at 2.53 Å, 8 Ga at 2.63–3.04 Å, 2 Pr at 3.15 Å
Ga ×4 at 0.4499 0.8180 0.0000; neighbours 2 Fe at 2.60 Å, 6 Ga at 2.63–2.86 Å, 2 Pr at 3.12 Å
Ga ×4 at 0.1630 0.6221 0.0000; neighbours 2 Fe at 2.60 Å, 6 Ga at 2.63–3.04 Å, 2 Pr at 3.10 Å
Ga ×4 at 0.3368 0.9544 0.5000; neighbours 3 Fe at 2.41–2.54 Å, 6 Ga at 2.92–3.00 Å, 2 Pr at 3.91 Å
Ga ×4 at 0.0962 0.7465 0.5000; neighbours 2 Fe at 2.33 Å, 8 Ga at 2.80–2.89 Å, 2 Pr at 3.17–3.32 Å
Ga ×4 at 0.3310 0.5099 0.0000; neighbours 2 Fe at 2.53 Å, 8 Ga at 2.63–3.00 Å, 2 Pr at 3.16 Å
Ga ×4 at 0.0230 0.8675 0.0000; neighbours 2 Fe at 2.61 Å, 8 Ga at 2.72–2.95 Å, 2 Pr at 3.09 Å
Fe ×4 at 0.1516 0.9031 0.5000; neighbours 9 Ga at 2.33–2.61 Å, 3 Pr at 3.95–4.02 Å
Fe ×4 at 0.0344 0.5925 0.5000; neighbours 9 Ga at 2.33–2.60 Å, 1 Fe at 2.78 Å, 2 Pr at 4.00–4.03 Å
Volume 177.7 Å³ per formula unit, formation energy -98 kcal/mol

Crystal structures (±0.05 eV/atom)

### FeRh2Ga
Space group Fm-3m (No. 225), 16 atoms in the conventional cell
Cell: a = 5.969 Å
Ga ×4 at 0.5000 0.5000 0.5000; neighbours 8 Rh at 2.58 Å, 6 Fe at 2.98 Å
Fe ×4 at 0.0000 0.0000 0.0000; neighbours 8 Rh at 2.58 Å, 6 Ga at 2.98 Å
Rh ×8 at 0.2500 0.7500 0.2500; neighbours 4 Fe at 2.58 Å, 4 Ga at 2.58 Å, 6 Rh at 2.98 Å
Volume 53.2 Å³ per formula unit, formation energy -0.508 eV/atom
Same arrangement of atoms: Er2RuCu, VOs2Si, CrCo2Ga, TiPt2Zn

### FeRu2Ga
Space group Fm-3m (No. 225), 16 atoms in the conventional cell
Cell: a = 5.949 Å
Ga ×4 at 0.0000 0.0000 0.5000; neighbours 8 Ru at 2.58 Å, 6 Fe at 2.97 Å
Fe ×4 at 0.5000 0.5000 0.0000; neighbours 8 Ru at 2.58 Å, 6 Ga at 2.97 Å
Ru ×8 at 0.7500 0.7500 0.2500; neighbours 4 Ga at 2.58 Å, 4 Fe at 2.58 Å, 6 Ru at 2.97 Å
Volume 52.6 Å³ per formula unit, formation energy -0.179 eV/atom
Same arrangement of atoms: ScZrOs2, Sc2IrAl, MnCu2Al, Ni2ZnSi

### Ga2FeS4
Space group P-3m1 (No. 164), 7 atoms in the conventional cell
Cell: a = 3.658 Å, c = 12.115 Å
Ga ×2 at 0.6667 0.3333 0.2119; neighbours 4 S at 2.19–2.34 Å
Fe ×1 at 0.0000 0.0000 0.5000; neighbours 6 S at 2.48 Å
S ×2 at 0.3333 0.6667 0.6075; neighbours 1 Ga at 2.19 Å, 3 Fe at 2.48 Å
S ×2 at 0.3333 0.6667 0.1295; neighbours 3 Ga at 2.34 Å
Volume 140.4 Å³ per formula unit, formation energy -0.775 eV/atom
Same arrangement of atoms: NiGa2S4

### Sm3GaFeS7
Space group P6_3 (No. 173), 24 atoms in the conventional cell
Cell: a = 9.763 Å, c = 6.050 Å
Sm ×6 at 0.3756 0.2274 0.8173; neighbours 8 S at 2.78–3.63 Å
Ga ×2 at 0.3333 0.6667 0.8942; neighbours 4 S at 2.23–2.27 Å
Fe ×2 at 0.0000 0.0000 0.5099; neighbours 6 S at 2.49–2.56 Å
S ×6 at 0.5178 0.0905 0.5484; neighbours 1 Ga at 2.27 Å, 3 Sm at 2.78–2.97 Å
S ×2 at 0.3333 0.6667 0.5253; neighbours 1 Ga at 2.23 Å, 3 Sm at 2.79 Å
S ×6 at 0.0972 0.2380 0.7500; neighbours 2 Fe at 2.49–2.56 Å, 4 Sm at 2.80–3.63 Å
Volume 249.7 Å³ per formula unit, formation energy -1.783 eV/atom
Same arrangement of atoms: MgGd3AlS7, CoLa3GaS7, Tb3AlFeS7, CoNd3GaS7